# Relaxed crystal structures (computed, from a machine-learned potential, ±3 kJ/mol per atom)

### SiO2
Space group P4/nnc (No. 126), 120 atoms in the conventional cell, origin choice 2
Cell: a = 8.523 Å, c = 27.853 Å
Si ×16 at 0.4993 0.3193 0.5713
Si ×16 at 0.3212 0.0001 0.6795
Si ×4 at 0.7500 0.2500 0.5000
Si ×4 at 0.7500 0.2500 0.7500
O ×16 at 0.6367 0.3545 0.5335
O ×16 at 0.4400 0.1422 0.5630
O ×16 at 0.5637 0.3390 0.6254
O ×16 at 0.8598 0.3584 0.7837
O ×16 at 0.4403 0.1436 0.6883
Volume 50.6 Å³ per formula unit, formation energy −910 kJ/mol

### SiO2
Space group R-3m (No. 166), 216 atoms in the conventional cell
Cell: a = 16.738 Å, c = 20.534 Å
Si ×36 at 0.3064 0.2448 0.0621
Si ×36 at 0.3325 0.4818 0.8510
O ×36 at 0.0757 0.6389 0.4238
O ×18 at 0.9555 0.4777 0.3746
O ×36 at 0.0014 0.7679 0.1165
O ×18 at 0.4090 0.8181 0.4868
O ×18 at 0.2962 0.2962 0.0000
O ×18 at 0.4321 0.5679 0.8655
Volume 69.2 Å³ per formula unit, formation energy −910 kJ/mol

### SiO2
Space group I-43m (No. 217), 36 atoms in the conventional cell
Cell: a = 8.725 Å
Si ×12 at 0.7500 0.5000 0.0000
O ×24 at 0.3550 0.6450 0.0427
Volume 55.3 Å³ per formula unit, formation energy −914 kJ/mol

### SiO2
Space group P6/m (No. 175), 162 atoms in the conventional cell
Cell: a = 16.868 Å, c = 12.692 Å
Si ×6 at 0.9796 0.8017 0.0000
Si ×12 at 0.9871 0.8089 0.3777
Si ×12 at 0.9983 0.6957 0.1960
Si ×12 at 0.6905 0.5253 0.1236
Si ×12 at 0.4990 0.3585 0.1236
O ×12 at 0.3497 0.9360 0.8118
O ×12 at 0.8599 0.4103 0.8391
O ×6 at 0.1167 0.4813 0.0000
O ×6 at 0.8572 0.3106 0.0000
O ×12 at 0.2404 0.5122 0.1451
O ×12 at 0.8954 0.2762 0.1870
O ×12 at 0.0187 0.2731 0.3087
O ×12 at 0.0285 0.2568 0.8965
O ×6 at 0.0148 0.2163 0.5000
O ×12 at 0.9207 0.0978 0.6500
O ×6 at 0.9256 0.1034 0.0000
Volume 57.9 Å³ per formula unit, formation energy −914 kJ/mol